Relaxed crystal structures (computed, machine-learned potential, ±3 kJ/mol per atom)

### Sr3LaMn4O10
Space group Pm (No. 6), 18 atoms in the conventional cell
Cell: a = 5.514 Å, b = 3.883 Å, c = 10.641 Å, β = 90.06 °
Sr ×1 at 0.7938 0.5000 0.8605; neighbours 10 O at 2.54–2.81 Å
Sr ×1 at 0.7064 0.5000 0.3692; neighbours 10 O at 2.54–2.97 Å
Sr ×1 at 0.2941 0.5000 0.6351; neighbours 10 O at 2.57–2.89 Å
La ×1 at 0.1931 0.5000 0.1371; neighbours 10 O at 2.48–2.90 Å
Mn ×1 at 0.2323 0.0000 0.3808; neighbours 5 O at 1.93–2.10 Å
Mn ×1 at 0.7695 0.0000 0.6215; neighbours 5 O at 1.90–2.05 Å
Mn ×1 at 0.7261 0.0000 0.1185; neighbours 5 O at 1.91–2.06 Å
Mn ×1 at 0.2713 0.0000 0.8794; neighbours 5 O at 1.88–2.04 Å
O ×1 at 0.9509 0.0000 0.2730; neighbours 2 Mn at 1.93–2.06 Å, 2 Sr at 2.58 Å, 2 La at 2.76 Å
O ×1 at 0.0467 0.0000 0.7273; neighbours 2 Mn at 1.90–2.04 Å, 4 Sr at 2.57–2.78 Å
O ×1 at 0.4310 0.0000 0.2125; neighbours 2 Mn at 1.91–2.10 Å, 2 La at 2.48 Å, 2 Sr at 2.97 Å
O ×1 at 0.5465 0.0000 0.7760; neighbours 2 Mn at 1.88–2.05 Å, 4 Sr at 2.54–2.82 Å
O ×1 at 0.5031 0.0000 0.4986; neighbours 2 Mn at 1.95–1.97 Å, 4 Sr at 2.63–2.69 Å
O ×1 at 0.0116 0.0000 0.0060; neighbours 2 Mn at 1.97 Å, 2 La at 2.59 Å, 2 Sr at 2.76 Å
O ×1 at 0.2155 0.5000 0.3872; neighbours 2 Mn at 1.94 Å, 1 La at 2.66 Å, 3 Sr at 2.67–2.81 Å
O ×1 at 0.7957 0.5000 0.6039; neighbours 2 Mn at 1.96 Å, 4 Sr at 2.54–2.79 Å
O ×1 at 0.7161 0.5000 0.1068; neighbours 2 Mn at 1.95 Å, 2 La at 2.65–2.90 Å, 2 Sr at 2.66–2.79 Å
O ×1 at 0.2962 0.5000 0.9066; neighbours 2 Mn at 1.97 Å, 1 La at 2.52 Å, 3 Sr at 2.79–2.89 Å
Volume 227.8 Å³ per formula unit, formation energy −4716 kJ/mol

---

### Sr3LaMn4O12
Space group P2 (No. 3), 20 atoms in the conventional cell
Cell: a = 5.386 Å, b = 5.400 Å, c = 7.627 Å, β = 90.18 °
Sr ×1 at 0.0000 0.0000 0.5000; neighbours 12 O at 2.58–2.82 Å
Sr ×1 at 0.5000 0.4996 0.0000; neighbours 12 O at 2.58–2.82 Å
Sr ×1 at 0.0000 0.0024 0.0000; neighbours 12 O at 2.58–2.87 Å
La ×1 at 0.5000 0.4972 0.5000; neighbours 12 O at 2.54–2.86 Å
Mn ×2 at 0.5000 0.9997 0.7518; neighbours 6 O at 1.90–1.93 Å
Mn ×2 at 0.9999 0.5000 0.2482; neighbours 6 O at 1.90–1.92 Å
O ×2 at 0.7366 0.2633 0.7562; neighbours 2 Mn at 1.91 Å, 3 Sr at 2.59–2.81 Å, 1 La at 2.65 Å
O ×2 at 0.2442 0.7559 0.2667; neighbours 2 Mn at 1.91 Å, 3 Sr at 2.58–2.82 Å, 1 La at 2.65 Å
O ×1 at 0.5000 0.9773 0.0000; neighbours 2 Mn at 1.90 Å, 4 Sr at 2.58–2.82 Å
O ×1 at 0.0000 0.4783 0.5000; neighbours 2 Mn at 1.92 Å, 2 Sr at 2.58–2.82 Å, 2 La at 2.69 Å
O ×2 at 0.2422 0.2423 0.7571; neighbours 2 Mn at 1.91 Å, 3 Sr at 2.61–2.70 Å, 1 La at 2.77 Å
O ×2 at 0.7360 0.7360 0.2671; neighbours 2 Mn at 1.91 Å, 1 La at 2.54 Å, 3 Sr at 2.68–2.87 Å
O ×1 at 0.5000 0.0262 0.5000; neighbours 2 Mn at 1.93 Å, 2 La at 2.54–2.86 Å, 2 Sr at 2.70 Å
O ×1 at 0.0000 0.5243 0.0000; neighbours 2 Mn at 1.90 Å, 4 Sr at 2.58–2.82 Å
Volume 221.9 Å³ per formula unit, formation energy −5167 kJ/mol

---

### Sr6La14Mn17Ti3O60
Space group P1 (No. 1), 100 atoms in the conventional cell
Cell: a = 5.461 Å, b = 5.461 Å, c = 45.117 Å, α = 86.84 °, β = 89.78 °, γ = 60.81 °
Sr: neighbours 12 O at 2.42–3.23 Å
La: neighbours 12 O at 2.37–3.28 Å
Ti: neighbours 6 O at 1.83–2.09 Å
Mn: neighbours 6 O at 1.89–2.20 Å
O: neighbours 0 to 1 Ti at 1.83–2.09 Å, 1 to 2 Mn at 1.89–2.20 Å, 2 to 4 La at 2.37–3.28 Å, 0 to 2 Sr at 2.42–3.23 Å
Volume 1172.5 Å³ per formula unit, formation energy −28957 kJ/mol

---

### SrLaMnTiO6
Space group P1 (No. 1), 20 atoms in the conventional cell
Cell: a = 5.480 Å, b = 5.536 Å, c = 9.477 Å, α = 74.00 °, β = 74.08 °, γ = 60.71 °
Sr ×1 at 0.1177 0.1312 0.6294; neighbours 12 O at 2.51–3.03 Å
Sr ×1 at 0.6361 0.6102 0.1210; neighbours 12 O at 2.46–3.12 Å
La ×1 at 0.3793 0.3751 0.8689; neighbours 12 O at 2.44–3.10 Å
La ×1 at 0.8624 0.8949 0.3798; neighbours 12 O at 2.40–3.22 Å
Ti ×1 at 0.4927 0.5162 0.4970; neighbours 6 O at 1.87–2.02 Å
Ti ×1 at 0.0046 0.9854 0.0037; neighbours 6 O at 1.84–2.05 Å
Mn ×1 at 0.7491 0.7511 0.7505; neighbours 6 O at 1.92–2.15 Å
Mn ×1 at 0.2508 0.2495 0.2492; neighbours 6 O at 1.92–2.16 Å
O ×1 at 0.6696 0.0317 0.1318; neighbours 1 Ti at 1.84 Å, 1 Mn at 2.14 Å, 2 Sr at 2.46–3.09 Å, 2 La at 2.61–2.99 Å
O ×1 at 0.1040 0.5947 0.6194; neighbours 1 Mn at 1.92 Å, 1 Ti at 2.02 Å, 2 Sr at 2.51–3.03 Å, 2 La at 2.66–2.81 Å
O ×1 at 0.2000 0.5758 0.0983; neighbours 1 Mn at 1.92 Å, 1 Ti at 2.03 Å, 2 La at 2.45–3.22 Å, 2 Sr at 2.56–2.95 Å
O ×1 at 0.6458 0.1491 0.6064; neighbours 1 Ti at 1.89 Å, 1 Mn at 2.14 Å, 2 La at 2.58–2.80 Å, 2 Sr at 2.61–2.89 Å
O ×1 at 0.0981 0.1166 0.1436; neighbours 1 Mn at 1.93 Å, 1 Ti at 1.95 Å, 2 La at 2.58–3.02 Å, 2 Sr at 2.67–2.91 Å
O ×1 at 0.5653 0.6542 0.6431; neighbours 1 Mn at 1.93 Å, 1 Ti at 1.96 Å, 2 La at 2.56–2.95 Å, 2 Sr at 2.58–3.00 Å
O ×1 at 0.3016 0.9162 0.3952; neighbours 1 Mn at 1.92 Å, 1 Ti at 2.01 Å, 2 La at 2.51–2.98 Å, 2 Sr at 2.53–3.12 Å
O ×1 at 0.8445 0.3461 0.8896; neighbours 1 Ti at 1.88 Å, 1 Mn at 2.15 Å, 2 La at 2.53–2.96 Å, 2 Sr at 2.65–2.75 Å
O ×1 at 0.4093 0.3725 0.3583; neighbours 1 Mn at 1.94 Å, 1 Ti at 1.96 Å, 2 La at 2.60–2.98 Å, 2 Sr at 2.60–2.98 Å
O ×1 at 0.9380 0.8303 0.8622; neighbours 1 Mn at 1.92 Å, 1 Ti at 1.97 Å, 2 La at 2.50–3.07 Å, 2 Sr at 2.65–2.89 Å
O ×1 at 0.8376 0.4761 0.3741; neighbours 1 Ti at 1.87 Å, 1 Mn at 2.16 Å, 2 La at 2.40–3.14 Å, 2 Sr at 2.68–2.91 Å
O ×1 at 0.3934 0.9230 0.8785; neighbours 1 Mn at 1.92 Å, 1 Ti at 2.05 Å, 2 La at 2.44–3.10 Å, 2 Sr at 2.70–2.82 Å
Volume 118.8 Å³ per formula unit, formation energy −3109 kJ/mol

---

### Sr3La7Mn7Ti3O30
Space group P1 (No. 1), 50 atoms in the conventional cell
Cell: a = 5.546 Å, b = 7.849 Å, c = 14.459 Å, α = 105.63 °, β = 100.46 °, γ = 90.81 °
Sr ×1 at 0.8847 0.1440 0.7949; neighbours 12 O at 2.48–3.07 Å
Sr ×1 at 0.4946 0.7507 0.0004; neighbours 12 O at 2.50–3.05 Å
Sr ×1 at 0.5055 0.2436 0.0021; neighbours 12 O at 2.51–3.12 Å
La ×1 at 0.2985 0.5572 0.6057; neighbours 12 O at 2.40–3.19 Å
La ×1 at 0.6995 0.9506 0.3955; neighbours 12 O at 2.40–3.16 Å
La ×1 at 0.8946 0.6502 0.8011; neighbours 12 O at 2.41–3.14 Å
La ×1 at 0.1000 0.3513 0.2041; neighbours 12 O at 2.39–3.16 Å
La ×1 at 0.3049 0.0454 0.5950; neighbours 12 O at 2.39–3.16 Å
La ×1 at 0.7185 0.4522 0.4042; neighbours 12 O at 2.40–3.16 Å
La ×1 at 0.1042 0.8484 0.1992; neighbours 12 O at 2.39–3.16 Å
Ti ×1 at 0.9955 0.9969 0.9979; neighbours 6 O at 1.87–2.02 Å
Ti ×1 at 0.3955 0.3956 0.8018; neighbours 6 O at 1.86–2.03 Å
Ti ×1 at 0.0012 0.4945 0.0020; neighbours 6 O at 1.86–2.06 Å
Mn ×1 at 0.7997 0.8004 0.6000; neighbours 6 O at 1.91–2.11 Å
Mn ×1 at 0.2079 0.2004 0.4005; neighbours 6 O at 1.90–2.10 Å
Mn ×1 at 0.3885 0.9027 0.8003; neighbours 6 O at 1.87–2.08 Å
Mn ×1 at 0.6018 0.5999 0.2004; neighbours 6 O at 1.89–2.09 Å
Mn ×1 at 0.8043 0.2981 0.6002; neighbours 6 O at 1.88–2.12 Å
Mn ×1 at 0.2127 0.6979 0.4003; neighbours 6 O at 1.89–2.13 Å
Mn ×1 at 0.5972 0.1015 0.1991; neighbours 6 O at 1.91–2.13 Å
O ×1 at 0.1850 0.4855 0.8972; neighbours 2 Ti at 1.96 Å, 1 La at 2.53 Å, 3 Sr at 2.61–3.12 Å
O ×1 at 0.9461 0.7537 0.0017; neighbours 2 Ti at 1.94–2.06 Å, 2 Sr at 2.50–3.05 Å, 2 La at 2.72–2.75 Å
O ×1 at 0.5547 0.8804 0.6967; neighbours 2 Mn at 1.87–2.11 Å, 3 La at 2.47–3.10 Å, 1 Sr at 2.65 Å
O ×1 at 0.6926 0.4286 0.8983; neighbours 2 Ti at 1.92–2.02 Å, 3 Sr at 2.67–2.90 Å, 1 La at 2.84 Å
O ×1 at 0.7124 0.9730 0.9011; neighbours 1 Ti at 1.87 Å, 1 Mn at 2.06 Å, 3 Sr at 2.58–2.91 Å, 1 La at 2.86 Å
O ×1 at 0.4564 0.6404 0.7946; neighbours 1 Ti at 1.98 Å, 1 Mn at 2.08 Å, 3 La at 2.41–3.14 Å, 1 Sr at 2.83 Å
O ×1 at 0.3342 0.1601 0.7985; neighbours 1 Ti at 1.86 Å, 1 Mn at 2.05 Å, 3 Sr at 2.48–3.07 Å, 1 La at 2.81 Å
O ×1 at 0.0205 0.2939 0.5049; neighbours 2 Mn at 1.97 Å, 4 La at 2.50–3.08 Å
O ×1 at 0.0741 0.8085 0.7040; neighbours 2 Mn at 1.92–2.01 Å, 3 La at 2.43–3.14 Å, 1 Sr at 2.91 Å
O ×1 at 0.0858 0.3925 0.7021; neighbours 1 Mn at 1.92 Å, 1 Ti at 2.03 Å, 3 La at 2.51–3.13 Å, 1 Sr at 2.96 Å
O ×1 at 0.2003 0.9192 0.9014; neighbours 1 Mn at 1.92 Å, 1 Ti at 1.94 Å, 3 Sr at 2.59–3.02 Å, 1 La at 2.61 Å
O ×1 at 0.8768 0.0386 0.6005; neighbours 2 Mn at 1.91–2.08 Å, 3 La at 2.39–3.16 Å, 1 Sr at 2.70 Å
O ×1 at 0.7256 0.5590 0.5954; neighbours 2 Mn at 1.91–2.12 Å, 4 La at 2.40–3.15 Å
O ×1 at 0.3949 0.6931 0.2982; neighbours 2 Mn at 1.93–1.98 Å, 4 La at 2.51–3.13 Å
O ×1 at 0.5328 0.2077 0.4987; neighbours 2 Mn at 1.88–2.07 Å, 4 La at 2.47–3.19 Å
O ×1 at 0.5168 0.7883 0.4942; neighbours 2 Mn at 1.95 Å, 4 La at 2.48–3.10 Å
O ×1 at 0.5766 0.3186 0.6942; neighbours 1 Ti at 1.97 Å, 1 Mn at 1.99 Å, 3 La at 2.53–3.00 Å, 1 Sr at 2.68 Å
O ×1 at 0.2826 0.4336 0.3952; neighbours 2 Mn at 1.90–2.10 Å, 4 La at 2.40–3.16 Å
O ×1 at 0.1357 0.9643 0.4035; neighbours 2 Mn at 1.90–2.13 Å, 4 La at 2.40–3.15 Å
O ×1 at 0.8164 0.0839 0.1041; neighbours 1 Ti at 1.95 Å, 1 Mn at 1.97 Å, 2 La at 2.53–2.92 Å, 2 Sr at 2.62–3.01 Å
O ×1 at 0.9172 0.6123 0.3064; neighbours 2 Mn at 1.91–2.09 Å, 4 La at 2.51–3.00 Å
O ×1 at 0.8787 0.1872 0.2999; neighbours 2 Mn at 1.91–2.10 Å, 4 La at 2.50–3.07 Å
O ×1 at 0.0349 0.7099 0.5018; neighbours 2 Mn at 1.89–2.09 Å, 4 La at 2.46–3.16 Å
O ×1 at 0.6757 0.8388 0.2035; neighbours 2 Mn at 1.90–2.13 Å, 3 La at 2.39–3.16 Å, 1 Sr at 2.82 Å
O ×1 at 0.5307 0.3660 0.2040; neighbours 2 Mn at 1.89–2.10 Å, 3 La at 2.39–3.16 Å, 1 Sr at 2.79 Å
O ×1 at 0.3010 0.0244 0.1013; neighbours 1 Mn at 1.93 Å, 1 Ti at 2.01 Å, 2 La at 2.58–2.94 Å, 2 Sr at 2.61–2.86 Å
O ×1 at 0.2798 0.5846 0.0970; neighbours 1 Ti at 1.86 Å, 1 Mn at 2.09 Å, 2 La at 2.52–2.96 Å, 2 Sr at 2.57–3.06 Å
O ×1 at 0.3916 0.1045 0.2955; neighbours 2 Mn at 1.95–1.97 Å, 4 La at 2.47–3.12 Å
O ×1 at 0.0524 0.2528 0.0005; neighbours 2 Ti at 1.92–2.02 Å, 3 Sr at 2.51–3.04 Å, 1 La at 2.80 Å
O ×1 at 0.8084 0.5152 0.1012; neighbours 1 Ti at 1.91 Å, 1 Mn at 1.98 Å, 2 La at 2.59–2.93 Å, 2 Sr at 2.61–3.03 Å
Volume 594.7 Å³ per formula unit, formation energy −15120 kJ/mol

---

### Sr3LaMn2Ti2O12
Space group P1 (No. 1), 20 atoms in the conventional cell
Cell: a = 5.420 Å, b = 5.492 Å, c = 9.448 Å, α = 89.65 °, β = 73.40 °, γ = 60.47 °
Sr ×1 at 0.7523 0.6240 0.8722; neighbours 12 O at 2.60–3.07 Å
Sr ×1 at 0.2506 0.3742 0.1258; neighbours 12 O at 2.51–2.90 Å
Sr ×1 at 0.2491 0.8771 0.6237; neighbours 12 O at 2.58–2.92 Å
La ×1 at 0.7488 0.1209 0.3809; neighbours 12 O at 2.46–2.96 Å
Ti ×1 at 0.0012 0.9947 0.0046; neighbours 6 O at 1.87–2.00 Å
Ti ×1 at 0.4985 0.2506 0.7528; neighbours 6 O at 1.91–2.00 Å
Mn ×1 at 0.9979 0.5050 0.4984; neighbours 6 O at 1.85–1.96 Å
Mn ×1 at 0.5022 0.7469 0.2493; neighbours 6 O at 1.90–2.11 Å
O ×1 at 0.2165 0.6672 0.3843; neighbours 2 Mn at 1.91–1.94 Å, 2 La at 2.54–2.96 Å, 2 Sr at 2.63–2.84 Å
O ×1 at 0.7229 0.6660 0.3884; neighbours 2 Mn at 1.91–1.93 Å, 2 La at 2.57–2.93 Å, 2 Sr at 2.59–2.90 Å
O ×1 at 0.2318 0.1686 0.3636; neighbours 2 Mn at 1.85–2.11 Å, 2 Sr at 2.51–2.92 Å, 2 La at 2.72–2.74 Å
O ×1 at 0.2335 0.1462 0.8792; neighbours 2 Ti at 1.91–1.96 Å, 4 Sr at 2.65–2.84 Å
O ×1 at 0.7349 0.1452 0.8824; neighbours 2 Ti at 1.91–1.97 Å, 4 Sr at 2.66–2.83 Å
O ×1 at 0.2532 0.6328 0.8581; neighbours 2 Ti at 1.92–2.00 Å, 4 Sr at 2.58–2.89 Å
O ×1 at 0.7724 0.8383 0.1189; neighbours 1 Mn at 1.90 Å, 1 Ti at 1.93 Å, 3 Sr at 2.61–2.89 Å, 1 La at 2.87 Å
O ×1 at 0.7687 0.3552 0.6114; neighbours 1 Mn at 1.90 Å, 1 Ti at 1.99 Å, 1 La at 2.59 Å, 3 Sr at 2.67–2.84 Å
O ×1 at 0.2707 0.3563 0.6080; neighbours 1 Mn at 1.90 Å, 1 Ti at 2.00 Å, 1 La at 2.56 Å, 3 Sr at 2.69–2.87 Å
O ×1 at 0.2799 0.8382 0.1144; neighbours 1 Mn at 1.90 Å, 1 Ti at 1.92 Å, 3 Sr at 2.63–2.87 Å, 1 La at 2.92 Å
O ×1 at 0.7494 0.8673 0.6359; neighbours 1 Ti at 1.96 Å, 1 Mn at 1.96 Å, 3 Sr at 2.60–2.72 Å, 1 La at 2.78 Å
O ×1 at 0.7655 0.3252 0.1477; neighbours 1 Ti at 1.87 Å, 1 Mn at 2.08 Å, 1 La at 2.46 Å, 3 Sr at 2.72–3.07 Å
Volume 231.4 Å³ per formula unit, formation energy −6040 kJ/mol

---

### Sr3La7Mn8Ti2O30
Space group P1 (No. 1), 50 atoms in the conventional cell
Cell: a = 5.495 Å, b = 9.536 Å, c = 12.170 Å, α = 96.95 °, β = 102.86 °, γ = 105.95 °
Sr ×1 at 0.3454 0.1477 0.5522; neighbours 12 O at 2.49–3.07 Å
Sr ×1 at 0.9381 0.5483 0.3484; neighbours 12 O at 2.49–3.08 Å
Sr ×1 at 0.5449 0.9485 0.1461; neighbours 12 O at 2.47–3.10 Å
La ×1 at 0.1568 0.3494 0.9507; neighbours 12 O at 2.43–3.12 Å
La ×1 at 0.4610 0.0530 0.8506; neighbours 12 O at 2.44–3.13 Å
La ×1 at 0.7583 0.7498 0.7504; neighbours 12 O at 2.43–3.08 Å
La ×1 at 0.2412 0.2569 0.2487; neighbours 12 O at 2.42–3.09 Å
La ×1 at 0.0603 0.4525 0.6512; neighbours 12 O at 2.45–3.11 Å
La ×1 at 0.8522 0.6524 0.0508; neighbours 12 O at 2.42–3.16 Å
La ×1 at 0.6446 0.8497 0.4543; neighbours 12 O at 2.42–3.13 Å
Ti ×1 at 0.7936 0.2012 0.3995; neighbours 6 O at 1.89–1.99 Å
Ti ×1 at 0.0967 0.8982 0.2997; neighbours 6 O at 1.89–1.99 Å
Mn ×1 at 0.0030 0.9997 0.0002; neighbours 6 O at 1.91–2.05 Å
Mn ×1 at 0.6057 0.4004 0.7990; neighbours 6 O at 1.93–1.98 Å
Mn ×1 at 0.3953 0.6006 0.2011; neighbours 6 O at 1.89–2.08 Å
Mn ×1 at 0.9006 0.1000 0.7002; neighbours 6 O at 1.90–2.05 Å
Mn ×1 at 0.2020 0.8002 0.6009; neighbours 6 O at 1.90–2.03 Å
Mn ×1 at 0.6977 0.3006 0.0993; neighbours 6 O at 1.89–2.04 Å
Mn ×1 at 0.5017 0.4989 0.5008; neighbours 6 O at 1.90–2.09 Å
Mn ×1 at 0.3021 0.7012 0.9007; neighbours 6 O at 1.92–1.98 Å
O ×1 at 0.9478 0.0395 0.3696; neighbours 2 Ti at 1.96–1.99 Å, 2 La at 2.58–3.00 Å, 2 Sr at 2.61–2.96 Å
O ×1 at 0.7701 0.2425 0.7761; neighbours 2 Mn at 1.93–1.98 Å, 3 La at 2.52–2.99 Å, 1 Sr at 3.02 Å
O ×1 at 0.4566 0.0399 0.3689; neighbours 2 Ti at 1.98 Å, 2 La at 2.54–3.02 Å, 2 Sr at 2.61–2.93 Å
O ×1 at 0.9356 0.0128 0.8374; neighbours 2 Mn at 1.95 Å, 4 La at 2.43–3.12 Å
O ×1 at 0.8660 0.1887 0.5630; neighbours 1 Mn at 1.96 Å, 1 Ti at 1.96 Å, 2 La at 2.45–3.13 Å, 2 Sr at 2.75–2.80 Å
O ×1 at 0.5258 0.4411 0.1660; neighbours 2 Mn at 1.89–2.03 Å, 3 La at 2.48–3.01 Å, 1 Sr at 2.65 Å
O ×1 at 0.2694 0.2482 0.7710; neighbours 2 Mn at 1.94–2.05 Å, 3 La at 2.55–2.90 Å, 1 Sr at 2.88 Å
O ×1 at 0.3587 0.1595 0.0262; neighbours 2 Mn at 1.91–2.05 Å, 3 La at 2.50–3.02 Å, 1 Sr at 2.90 Å
O ×1 at 0.7250 0.2142 0.2398; neighbours 1 Ti at 1.92 Å, 1 Mn at 1.98 Å, 2 Sr at 2.47–3.08 Å, 2 La at 2.73–2.82 Å
O ×1 at 0.6757 0.3919 0.9615; neighbours 2 Mn at 1.94–1.98 Å, 4 La at 2.42–3.13 Å
O ×1 at 0.3775 0.6419 0.5747; neighbours 2 Mn at 1.90–2.03 Å, 3 La at 2.51–2.88 Å, 1 Sr at 3.08 Å
O ×1 at 0.0346 0.4401 0.1643; neighbours 2 Mn at 1.89–2.06 Å, 3 La at 2.53–2.92 Å, 1 Sr at 2.58 Å
O ×1 at 0.1240 0.3484 0.4309; neighbours 1 Ti at 1.89 Å, 1 Mn at 2.09 Å, 2 La at 2.56–2.87 Å, 2 Sr at 2.60–2.91 Å
O ×1 at 0.8591 0.1579 0.0262; neighbours 2 Mn at 1.91–2.04 Å, 3 La at 2.51–2.90 Å, 1 Sr at 3.01 Å
O ×1 at 0.5415 0.4168 0.6396; neighbours 2 Mn at 1.93 Å, 1 Sr at 2.49 Å, 3 La at 2.75–3.08 Å
O ×1 at 0.4714 0.5898 0.3641; neighbours 2 Mn at 1.96 Å, 2 La at 2.42–3.09 Å, 2 Sr at 2.74–2.81 Å
O ×1 at 0.1378 0.8381 0.9679; neighbours 2 Mn at 1.92–1.98 Å, 3 La at 2.50–3.04 Å, 1 Sr at 2.61 Å
O ×1 at 0.8782 0.6450 0.5721; neighbours 2 Mn at 1.90–2.07 Å, 3 La at 2.51–2.96 Å, 1 Sr at 2.89 Å
O ×1 at 0.9502 0.5545 0.8295; neighbours 2 Mn at 1.98 Å, 4 La at 2.53–2.95 Å
O ×1 at 0.6223 0.3489 0.4262; neighbours 1 Ti at 1.93 Å, 1 Mn at 1.95 Å, 2 La at 2.52–3.06 Å, 2 Sr at 2.62–2.91 Å
O ×1 at 0.3248 0.6125 0.0363; neighbours 2 Mn at 1.94–1.98 Å, 3 La at 2.43–2.78 Å, 1 Sr at 3.10 Å
O ×1 at 0.2703 0.7884 0.7648; neighbours 2 Mn at 1.93–1.97 Å, 4 La at 2.44–3.11 Å
O ×1 at 0.6484 0.8406 0.9633; neighbours 2 Mn at 1.92–2.03 Å, 3 La at 2.58–2.88 Å, 1 Sr at 2.58 Å
O ×1 at 0.7613 0.7591 0.2297; neighbours 1 Ti at 1.89 Å, 1 Mn at 2.08 Å, 2 La at 2.50–3.02 Å, 2 Sr at 2.61–2.87 Å
O ×1 at 0.4481 0.5581 0.8288; neighbours 2 Mn at 1.97 Å, 4 La at 2.54–2.96 Å
O ×1 at 0.1352 0.8175 0.4374; neighbours 1 Ti at 1.92 Å, 1 Mn at 1.98 Å, 2 Sr at 2.49–3.07 Å, 2 La at 2.69–2.84 Å
O ×1 at 0.0811 0.9939 0.1653; neighbours 1 Ti at 1.96 Å, 1 Mn at 1.97 Å, 2 La at 2.42–3.16 Å, 2 Sr at 2.75–2.81 Å
O ×1 at 0.5341 0.9496 0.6353; neighbours 2 Mn at 1.90–2.04 Å, 3 La at 2.56–2.88 Å, 1 Sr at 2.60 Å
O ×1 at 0.2455 0.7584 0.2290; neighbours 1 Mn at 1.93 Å, 1 Ti at 1.96 Å, 2 Sr at 2.56–2.99 Å, 2 La at 2.57–2.96 Å
O ×1 at 0.0226 0.9528 0.6303; neighbours 2 Mn at 1.90–2.01 Å, 3 La at 2.50–3.02 Å, 1 Sr at 2.62 Å
Volume 586.4 Å³ per formula unit, formation energy −14709 kJ/mol

---

### Sr3LaMn2W2O12
Space group P1 (No. 1), 40 atoms in the conventional cell
Cell: a = 5.638 Å, b = 5.678 Å, c = 16.015 Å, α = 90.14 °, β = 90.11 °, γ = 90.01 °
Sr ×1 at 0.7569 0.0352 0.0018; neighbours 11 O at 2.48–3.37 Å
Sr ×1 at 0.7519 0.0292 0.5026; neighbours 11 O at 2.47–3.31 Å
Sr ×1 at 0.2612 0.4617 0.7495; neighbours 11 O at 2.50–3.37 Å
Sr ×1 at 0.2471 0.5349 0.0020; neighbours 11 O at 2.49–3.32 Å
Sr ×1 at 0.2395 0.5359 0.5008; neighbours 10 O at 2.50–3.18 Å
Sr ×1 at 0.7416 0.9631 0.2489; neighbours 12 O at 2.50–3.38 Å
La ×1 at 0.2514 0.4554 0.2475; neighbours 11 O at 2.43–3.33 Å
La ×1 at 0.7507 0.9616 0.7474; neighbours 12 O at 2.39–3.39 Å
Mn ×1 at 0.2553 0.0006 0.8763; neighbours 6 O at 2.10–2.19 Å
Mn ×1 at 0.2474 0.9956 0.3761; neighbours 6 O at 2.08–2.19 Å
Mn ×1 at 0.7482 0.4994 0.1245; neighbours 6 O at 2.10–2.17 Å
Mn ×1 at 0.7513 0.4958 0.6245; neighbours 6 O at 2.10–2.18 Å
W ×1 at 0.2462 0.9987 0.1244; neighbours 6 O at 1.91–2.00 Å
W ×1 at 0.2490 0.9991 0.6243; neighbours 6 O at 1.91–2.02 Å
W ×1 at 0.7570 0.5014 0.8758; neighbours 6 O at 1.90–1.95 Å
W ×1 at 0.7475 0.4991 0.3759; neighbours 6 O at 1.90–1.96 Å
O ×1 at 0.3158 0.9825 0.5039; neighbours 1 W at 1.97 Å, 1 Mn at 2.08 Å, 4 Sr at 2.47–3.19 Å
O ×1 at 0.3199 0.9847 0.0052; neighbours 1 W at 1.96 Å, 1 Mn at 2.10 Å, 4 Sr at 2.48–3.19 Å
O ×1 at 0.9738 0.8033 0.1113; neighbours 1 W at 1.91 Å, 1 Mn at 2.15 Å, 3 Sr at 2.51–2.79 Å, 1 La at 3.33 Å
O ×1 at 0.9681 0.7952 0.6098; neighbours 1 W at 1.97 Å, 1 Mn at 2.11 Å, 3 Sr at 2.49–3.37 Å, 1 La at 2.69 Å
O ×1 at 0.9471 0.7784 0.8920; neighbours 1 W at 1.92 Å, 1 Mn at 2.16 Å, 2 Sr at 2.52–2.81 Å, 1 La at 2.77 Å
O ×1 at 0.9353 0.7749 0.3916; neighbours 1 W at 1.91 Å, 1 Mn at 2.17 Å, 3 Sr at 2.51–2.80 Å
O ×1 at 0.4449 0.7133 0.1467; neighbours 1 W at 2.00 Å, 1 Mn at 2.13 Å, 1 La at 2.44 Å, 2 Sr at 2.73–2.76 Å
O ×1 at 0.4546 0.7350 0.6464; neighbours 1 W at 1.93 Å, 1 Mn at 2.18 Å, 3 Sr at 2.52–3.31 Å, 1 La at 2.65 Å
O ×1 at 0.4890 0.7048 0.8542; neighbours 1 W at 1.93 Å, 1 Mn at 2.16 Å, 3 Sr at 2.52–3.37 Å, 1 La at 2.69 Å
O ×1 at 0.4697 0.6923 0.3539; neighbours 1 W at 1.94 Å, 1 Mn at 2.16 Å, 1 La at 2.49 Å, 2 Sr at 2.75–2.83 Å
O ×1 at 0.8222 0.5216 0.7567; neighbours 1 W at 1.95 Å, 1 Mn at 2.16 Å, 2 Sr at 2.50–3.18 Å, 2 La at 2.54–3.21 Å
O ×1 at 0.8261 0.5136 0.2569; neighbours 1 W at 1.96 Å, 1 Mn at 2.17 Å, 2 La at 2.43–3.26 Å, 2 Sr at 2.60–3.16 Å
O ×1 at 0.6793 0.4831 0.4916; neighbours 1 W at 1.90 Å, 1 Mn at 2.17 Å, 4 Sr at 2.50–3.18 Å
O ×1 at 0.6842 0.4868 0.9912; neighbours 1 W at 1.90 Å, 1 Mn at 2.16 Å, 4 Sr at 2.49–3.19 Å
O ×1 at 0.0194 0.3036 0.3904; neighbours 1 W at 1.91 Å, 1 Mn at 2.18 Å, 3 Sr at 2.53–3.36 Å, 1 La at 2.78 Å
O ×1 at 0.0275 0.3069 0.8905; neighbours 1 W at 1.90 Å, 1 Mn at 2.17 Å, 3 Sr at 2.53–2.81 Å, 1 La at 3.39 Å
O ×1 at 0.0483 0.2838 0.1083; neighbours 1 W at 1.98 Å, 1 Mn at 2.10 Å, 3 Sr at 2.49–3.38 Å, 1 La at 2.68 Å
O ×1 at 0.0575 0.2718 0.6077; neighbours 1 W at 1.91 Å, 1 Mn at 2.16 Å, 3 Sr at 2.50–2.77 Å, 1 La at 3.34 Å
O ×1 at 0.5443 0.2343 0.3522; neighbours 1 W at 1.93 Å, 1 Mn at 2.19 Å, 2 Sr at 2.52–2.92 Å, 1 La at 2.67 Å
O ×1 at 0.5637 0.2251 0.8539; neighbours 1 W at 1.94 Å, 1 Mn at 2.19 Å, 1 La at 2.50 Å, 2 Sr at 2.74–2.82 Å
O ×1 at 0.5179 0.2013 0.1430; neighbours 1 W at 1.94 Å, 1 Mn at 2.15 Å, 3 Sr at 2.51–3.32 Å, 1 La at 2.67 Å
O ×1 at 0.5383 0.1990 0.6465; neighbours 1 W at 2.02 Å, 1 Mn at 2.10 Å, 1 La at 2.42 Å, 2 Sr at 2.72–2.77 Å
O ×1 at 0.1799 0.0242 0.2467; neighbours 1 W at 2.00 Å, 1 Mn at 2.11 Å, 2 La at 2.48–3.25 Å, 2 Sr at 2.50–3.19 Å
O ×1 at 0.1710 0.0140 0.7471; neighbours 1 W at 2.02 Å, 1 Mn at 2.12 Å, 2 La at 2.39–3.28 Å, 2 Sr at 2.59–3.18 Å
Volume 256.4 Å³ per formula unit, formation energy −5477 kJ/mol